# M3InS6 in Pnnm (No. 58): M = Sm, Gd, Tb, Dy and Lu (calculated, ±0.03 eV/atom)

Sm3InS6: a 13.538 Å; b 16.480 Å; c 3.889 Å; M–S distance 2.75 Å; energy of formation -1.992 eV/atom. Gd3InS6: a 13.442 Å; b 16.417 Å; c 3.852 Å; M–S distance 2.72 Å; energy of formation -1.991 eV/atom. Tb3InS6: a 13.390 Å; b 16.370 Å; c 3.831 Å; M–S distance 2.71 Å; energy of formation -1.992 eV/atom. Dy3InS6: a 13.365 Å; b 16.340 Å; c 3.823 Å; M–S distance 2.70 Å; energy of formation -1.994 eV/atom. Lu3InS6: a 13.172 Å; b 16.205 Å; c 3.749 Å; M–S distance 2.66 Å; energy of formation -1.926 eV/atom.

---

# X3Mn3Ga2Si in P-62m (No. 189): X = Dy, Ho, Er and Lu (±0.05 eV/atom)

| compound | a (Å) | c (Å) | volume per formula unit (Å³) | energy of formation (eV/atom) |
| --- | --- | --- | --- | --- |
| Dy3Mn3Ga2Si | 7.096 | 4.099 | 178.8 | -0.485 |
| Ho3Mn3Ga2Si | 7.075 | 4.072 | 176.5 | -0.491 |
| Er3Mn3Ga2Si | 7.054 | 4.044 | 174.2 | -0.497 |
| Lu3Mn3Ga2Si | 6.967 | 4.016 | 168.8 | -0.477 |

---

# Q3Ni6Al2 in Im-3m (No. 229): Q = Sm, Gd, Tb, Dy, Ho, Er and Tm

compound   a (Å)  Q–Ni distance (Å)  formation energy from the elements (eV/atom)
Sm3Ni6Al2  8.964  2.81               -0.507
Gd3Ni6Al2  8.934  2.80               -0.524
Tb3Ni6Al2  8.896  2.79               -0.544
Dy3Ni6Al2  8.867  2.78               -0.560
Ho3Ni6Al2  8.846  2.77               -0.569
Er3Ni6Al2  8.826  2.76               -0.577
Tm3Ni6Al2  8.809  2.76               -0.579

---

# Z3Ni6Ga2 in Im-3m (No. 229): Z = Pr, Nd, Sm, Gd, Tb, Dy, Ho, Er and Tm (±1.2 kcal/mol per atom)

- Pr3Ni6Ga2: a 8.997 Å, Z–Ni distance 2.82 Å, formation energy −128 kcal/mol
- Nd3Ni6Ga2: a 8.974 Å, Z–Ni distance 2.81 Å, formation energy −130 kcal/mol
- Sm3Ni6Ga2: a 8.923 Å, Z–Ni distance 2.79 Å, formation energy −136 kcal/mol
- Gd3Ni6Ga2: a 8.898 Å, Z–Ni distance 2.78 Å, formation energy −138 kcal/mol
- Tb3Ni6Ga2: a 8.861 Å, Z–Ni distance 2.77 Å, formation energy −143 kcal/mol
- Dy3Ni6Ga2: a 8.833 Å, Z–Ni distance 2.76 Å, formation energy −147 kcal/mol
- Ho3Ni6Ga2: a 8.814 Å, Z–Ni distance 2.75 Å, formation energy −149 kcal/mol
- Er3Ni6Ga2: a 8.796 Å, Z–Ni distance 2.75 Å, formation energy −150 kcal/mol
- Tm3Ni6Ga2: a 8.780 Å, Z–Ni distance 2.74 Å, formation energy −150 kcal/mol

---

# A3Ni8Al in P6_3/mmc (No. 194): A = Pr, Nd, Tb, Dy, Ho, Er, Tm and Lu (±0.05 eV per atom)

| compound | a (Å) | c (Å) | A–Ni distance (Å) | formation energy from the elements (eV per formula unit) |
| --- | --- | --- | --- | --- |
| Pr3Ni8Al | 5.130 | 16.221 | 2.88 | -4.46 |
| Nd3Ni8Al | 5.117 | 16.190 | 2.87 | -4.52 |
| Tb3Ni8Al | 5.054 | 16.020 | 2.84 | -5.16 |
| Dy3Ni8Al | 5.041 | 15.973 | 2.83 | -5.33 |
| Ho3Ni8Al | 5.031 | 15.942 | 2.82 | -5.44 |
| Er3Ni8Al | 5.020 | 15.907 | 2.82 | -5.52 |
| Tm3Ni8Al | 5.011 | 15.874 | 2.81 | -5.56 |
| Lu3Ni8Al | 4.996 | 15.820 | 2.80 | -5.72 |

---

# T3NiSi3 in Imm2 (No. 44): T = Pr, Sm, Tb and Dy (±5 kJ/mol per atom)

compound: Pr3NiSi3, Sm3NiSi3, Tb3NiSi3, Dy3NiSi3
a (Å): 4.022, 3.978, 3.931, 3.921
b (Å): 4.280, 4.201, 4.127, 4.103
c (Å): 17.903, 17.632, 17.427, 17.333
volume per formula unit (Å³): 154.1, 147.3, 141.3, 139.4
T–Ni distance (Å): 2.96, 2.91, 2.87, 2.85
energy of formation (kJ/mol): -535, -546, -560, -561